Polymorphs of NaFe5O8 (calculated, from a machine-learned potential, ±9 kJ/mol)

1) P4_332, 148.5 Å³ per formula unit, energy above the lowest 0.0 kJ/mol
   Na: 6 O at 2.25 Å
   Fe: 4 O at 1.88–1.92 Å
   Fe: 6 O at 1.96–2.04 Å
   O: 3 Fe at 1.88–2.03 Å, 1 Na at 2.25 Å
   O: 4 Fe at 1.92–2.04 Å

2) R-3m, 148.1 Å³ per formula unit, energy above the lowest 43.5 kJ/mol
   Na: 6 O at 2.17 Å
   Fe: 6 O at 2.00–2.07 Å
   Fe: 4 O at 1.87–1.97 Å
   O: 3 Fe at 1.87–2.00 Å, 1 Na at 2.17 Å
   O: 4 Fe at 1.97–2.07 Å

---

Polymorphs of NaMg6Fe (±5 kJ/mol)

A) Cmmm, 177.0 Å³ per formula unit, energy above the lowest 0.0 kJ/mol; a = 14.837 Å, b = 14.845 Å, c = 3.214 Å
   Na (0.751, 0.500, 0.500): 2 Na at 3.21 Å, 12 Mg at 3.41–3.72 Å
   Mg (0.250, 0.750, 0.500): 10 Mg at 3.11–3.21 Å, 2 Na at 3.71 Å
   Mg (0.000, 0.000, 0.500): 10 Mg at 3.09–3.21 Å, 2 Na at 3.72 Å
   Mg (0.894, 0.356, 0.000): 2 Fe at 2.75 Å, 8 Mg at 3.10–3.21 Å, 2 Na at 3.41 Å
   Mg (0.607, 0.643, 0.000): 2 Fe at 2.75 Å, 8 Mg at 3.09–3.21 Å, 2 Na at 3.41 Å
   Mg (0.000, 0.500, 0.500): 10 Mg at 3.10–3.21 Å, 2 Na at 3.70 Å
   Fe (0.000, 0.751, 0.500): 8 Mg at 2.75 Å, 2 Fe at 3.21 Å
B) Amm2, 173.4 Å³ per formula unit, energy above the lowest 55.4 kJ/mol; a = 5.040 Å, b = 6.385 Å, c = 10.776 Å
   Na (0.500, 0.500, 0.163): 10 Mg at 3.03–3.23 Å, 2 Fe at 3.24 Å
   Mg (0.000, 0.246, 0.085): 2 Fe at 2.96–3.30 Å, 8 Mg at 3.08–3.25 Å, 2 Na at 3.11 Å
   Mg (0.000, 0.500, 0.838): 10 Mg at 3.12–3.15 Å, 2 Fe at 3.20 Å
   Mg (0.500, 0.235, 0.907): 2 Fe at 2.99 Å, 8 Mg at 3.01–3.38 Å, 2 Na at 3.03–3.23 Å
   Mg (0.500, 0.500, 0.662): 10 Mg at 3.08–3.15 Å, 2 Na at 3.19 Å
   Fe (0.000, 0.500, 0.352): 10 Mg at 2.96–3.30 Å, 2 Na at 3.24 Å

---

Polymorphs of Na5FeO4 (±7 meV/atom)

A) Pbca, 136.8 Å³ per formula unit, energy above the lowest 0 meV/atom; a = 5.928 Å, b = 17.922 Å, c = 10.300 Å
   Na: 4 to 6 O at 2.22–2.89 Å
   Fe: 4 O at 1.87–1.90 Å
   O: 1 Fe at 1.87–1.90 Å, 5 to 6 Na at 2.22–2.89 Å

B) Pbca, 139.9 Å³ per formula unit, energy above the lowest 0 meV/atom; a = 10.161 Å, b = 10.553 Å, c = 10.437 Å
   Na: 4 O at 2.25–2.45 Å
   Fe: 4 O at 1.90–1.92 Å
   O: 1 Fe at 1.90–1.92 Å, 5 Na at 2.25–2.45 Å